# Zn3B7IO13 polymorphs (calculated, from a machine-learned potential, ±16 kJ/mol)

A) Pca2_1, 221.9 Å³ per formula unit, relative energy 0.0 kJ/mol
   Zn: 4 O at 2.00–2.10 Å, 1 to 2 I at 2.75–3.26 Å
   B: 3 to 4 O at 1.37–1.56 Å
   I: 4 Zn at 2.75–3.26 Å
   O: 2 to 3 B at 1.37–1.56 Å, 0 to 1 Zn at 2.00–2.10 Å
B) F-43c, 219.4 Å³ per formula unit, relative energy 8.4 kJ/mol
   Zn: 4 O at 2.04 Å, 2 I at 3.02 Å
   B: 4 O at 1.43–1.67 Å
   I: 6 Zn at 3.02 Å
   O: 2 to 4 B at 1.43–1.67 Å, 0 to 1 Zn at 2.04 Å

# Zn3CdSe4 polymorphs (±1.2 kcal/mol)

A) P-43m, 190.3 Å³ per formula unit, relative energy 0.0 kcal/mol; a = 5.752 Å
   Zn (0.000, 0.500, 0.500): 4 Se at 2.46 Å
   Cd (0.000, 0.000, 0.000): 4 Se at 2.60 Å
   Se (0.740, 0.740, 0.260): 3 Zn at 2.46 Å, 1 Cd at 2.60 Å

B) Amm2, 190.5 Å³ per formula unit, relative energy 0.9 kcal/mol; a = 4.060 Å, b = 8.141 Å, c = 11.525 Å
   Zn (0.500, 0.500, 0.499): 4 Se at 2.46–2.49 Å
   Zn (0.000, 0.748, 0.250): 4 Se at 2.43–2.48 Å
   Cd (0.500, 0.500, 0.002): 4 Se at 2.58 Å
   Se (0.000, 0.500, 0.864): 2 Zn at 2.43 Å, 2 Cd at 2.58 Å
   Se (0.500, 0.239, 0.130): 3 Zn at 2.46 Å, 1 Cd at 2.59 Å
   Se (0.000, 0.500, 0.375): 4 Zn at 2.48 Å

# Zn3Co2C12N12 polymorphs (±7 meV/atom)

a) P1, 555.0 Å³ per formula unit, energy above the lowest 75 meV/atom
   Zn: 4 to 5 N at 1.93–2.26 Å
   Co: 6 C at 1.86–1.90 Å
   C: 1 N at 1.16–1.17 Å, 1 Co at 1.86–1.90 Å
   N: 1 C at 1.16–1.17 Å, 1 to 2 Zn at 1.93–2.26 Å
b) R-3c, 740.5 Å³ per formula unit, energy above the lowest 0 meV/atom
   Zn: 4 N at 1.96 Å
   Co: 6 C at 1.88 Å
   C: 1 N at 1.16 Å, 1 Co at 1.88 Å
   N: 1 C at 1.16 Å, 1 Zn at 1.96 Å

# Zn3H8P2O12 polymorphs

1) Pnma, 243.4 Å³ per formula unit, relative energy 6 meV/atom
   Zn: 4 to 6 O at 1.90–2.22 Å
   P: 4 O at 1.51–1.57 Å
   H: 1 O at 0.97 Å
   O: 0 to 2 H at 0.97 Å, 1 to 2 Zn at 1.90–2.22 Å, 0 to 1 P at 1.51–1.57 Å

2) P2_1/c, 237.8 Å³ per formula unit, relative energy 0 meV/atom
   Zn: 4 to 6 O at 1.89–2.25 Å
   P: 4 O at 1.51–1.58 Å
   H: 1 O at 0.97–0.98 Å
   O: 0 to 1 P at 1.51–1.58 Å, 1 to 2 Zn at 1.89–2.25 Å, 0 to 2 H at 0.97–0.98 Å